## X3Al2 in P4_2/mnm (No. 136): X = Tb, Dy, Ho, Er, Tm and Lu (computed, machine-learned potential, ±0.05 eV/atom)

compound: Tb3Al2, Dy3Al2, Ho3Al2, Er3Al2, Tm3Al2, Lu3Al2
a (Å): 8.247, 8.193, 8.146, 8.110, 8.080, 7.994
c (Å): 7.500, 7.470, 7.458, 7.448, 7.436, 7.425
energy of formation (eV/atom): -0.388, -0.395, -0.399, -0.396, -0.389, -0.372

---

## A3Al5O12 in Ia-3d (No. 230): A = La, Sm, Eu, Gd, Tb, Dy, Ho, Er, Tm and Lu (±0.03 eV per atom)

compound   a (Å)   volume per formula unit (Å³)  formation energy (eV per formula unit)
La3Al5O12  12.354  235.7                         −71.99
Sm3Al5O12  12.118  222.4                         −72.93
Eu3Al5O12  12.091  221.0                         −70.46
Gd3Al5O12  12.060  219.3                         −73.30
Tb3Al5O12  12.021  217.2                         −73.67
Dy3Al5O12  11.991  215.5                         −73.91
Ho3Al5O12  11.960  213.9                         −74.19
Er3Al5O12  11.934  212.5                         −74.40
Tm3Al5O12  11.908  211.1                         −74.37
Lu3Al5O12  11.860  208.5                         −74.36